MPtSi in Pnma (No. 62): M = Tb, Dy, Ho, Er, Tm and Lu (computed, from a machine-learned potential, ±0.05 eV per atom)

| compound | a (Å) | b (Å) | c (Å) | volume per formula unit (Å³) | formation energy (eV per formula unit) |
| --- | --- | --- | --- | --- | --- |
| TbPtSi | 6.986 | 4.274 | 7.389 | 55.2 | -3.61 |
| DyPtSi | 6.942 | 4.265 | 7.373 | 54.6 | -3.67 |
| HoPtSi | 6.908 | 4.256 | 7.357 | 54.1 | -3.69 |
| ErPtSi | 6.875 | 4.243 | 7.354 | 53.6 | -3.71 |
| TmPtSi | 6.845 | 4.235 | 7.346 | 53.2 | -3.69 |
| LuPtSi | 6.782 | 4.210 | 7.331 | 52.3 | -3.66 |

QPtSn in Pnma (No. 62): Q = La, Ce, Pr, Nd, Sm, Eu and Tb (±1.2 kcal/mol per atom)

| compound | a (Å) | b (Å) | c (Å) | Q–Pt distance (Å) | formation energy from the elements (kcal/mol) |
| --- | --- | --- | --- | --- | --- |
| LaPtSn | 7.544 | 4.659 | 7.983 | 3.11 | -78 |
| CePtSn | 7.391 | 4.607 | 7.973 | 3.06 | -80 |
| PrPtSn | 7.378 | 4.607 | 7.950 | 3.06 | -80 |
| NdPtSn | 7.331 | 4.594 | 7.935 | 3.05 | -81 |
| SmPtSn | 7.243 | 4.567 | 7.927 | 3.03 | -81 |
| EuPtSn | 7.492 | 4.651 | 7.897 | 3.08 | -66 |
| TbPtSn | 7.138 | 4.525 | 7.915 | 3.00 | -81 |